Crystal structures (computed, machine-learned potential, ±0.04 eV per atom)

### Na6U2Mo4O21
Space group P-1 (No. 2), 33 atoms in the conventional cell
Cell: a = 7.584 Å, b = 8.062 Å, c = 8.682 Å, α = 72.76 °, β = 79.56 °, γ = 65.55 °
Na ×2 at 0.7298 0.9084 0.3469; neighbours 6 O at 2.28–2.55 Å
Na ×2 at 0.5417 0.6035 0.6490; neighbours 7 O at 2.40–3.00 Å
Na ×2 at 0.0480 0.7577 0.0097; neighbours 7 O at 2.27–2.84 Å
U ×2 at 0.2151 0.9216 0.3140; neighbours 7 O at 1.83–2.50 Å
Mo ×2 at 0.4421 0.2483 0.0149; neighbours 5 O at 1.72–2.73 Å
Mo ×2 at 0.9352 0.4188 0.3569; neighbours 5 O at 1.74–2.63 Å
O ×2 at 0.3985 0.9307 0.4203; neighbours 1 U at 1.84 Å, 3 Na at 2.42–2.72 Å
O ×2 at 0.6756 0.9197 0.9313; neighbours 2 Mo at 1.82–2.73 Å, 1 U at 2.34 Å, 1 Na at 2.69 Å
O ×2 at 0.1521 0.3618 0.4463; neighbours 2 Mo at 1.77–2.63 Å, 2 Na at 2.33–2.42 Å
O ×2 at 0.6153 0.1823 0.1524; neighbours 1 Mo at 1.75 Å, 3 Na at 2.28–2.84 Å
O ×2 at 0.7407 0.3699 0.4964; neighbours 1 Mo at 1.83 Å, 1 U at 2.37 Å, 2 Na at 2.45–2.58 Å
O ×2 at 0.2730 0.4570 0.0511; neighbours 1 Mo at 1.72 Å, 2 Na at 2.28–3.00 Å
O ×2 at 0.5480 0.3034 0.8108; neighbours 1 Mo at 1.82 Å, 1 U at 2.34 Å, 1 Na at 2.40 Å
O ×2 at 0.9959 0.7372 0.7678; neighbours 1 Mo at 1.76 Å, 1 Na at 2.27 Å, 1 U at 2.50 Å
O ×2 at 0.9602 0.0919 0.7976; neighbours 1 U at 1.83 Å, 3 Na at 2.32–2.67 Å
O ×1 at 0.0000 0.0000 0.5000; neighbours 2 U at 2.11 Å
O ×2 at 0.8529 0.6430 0.2285; neighbours 1 Mo at 1.74 Å, 2 Na at 2.39–2.41 Å
Volume 460.6 Å³ per formula unit, formation energy -80.53 eV per formula unit

---

### Na2UMo3O12
Space group C2/c (No. 15), 72 atoms in the conventional cell
Cell: a = 7.360 Å, b = 11.430 Å, c = 11.635 Å, β = 108.26 °
Na ×8 at 0.6652 0.3746 0.5781; neighbours 8 O at 2.44–2.57 Å
U ×4 at 0.5000 0.8750 0.2500; neighbours 8 O at 2.31–2.38 Å
Mo ×8 at 0.6690 0.8725 0.5879; neighbours 4 O at 1.73–1.80 Å
Mo ×4 at 0.0000 0.8807 0.2500; neighbours 4 O at 1.73–1.82 Å
O ×8 at 0.8242 0.4616 0.7845; neighbours 1 Mo at 1.79 Å, 1 U at 2.38 Å, 1 Na at 2.52 Å
O ×8 at 0.9744 0.9681 0.1241; neighbours 1 Mo at 1.73 Å, 2 Na at 2.44–2.49 Å
O ×8 at 0.6399 0.9493 0.4485; neighbours 1 Mo at 1.80 Å, 1 U at 2.37 Å, 1 Na at 2.55 Å
O ×8 at 0.7263 0.6976 0.7809; neighbours 1 Mo at 1.82 Å, 1 U at 2.31 Å, 1 Na at 2.57 Å
O ×8 at 0.3807 0.7147 0.1201; neighbours 1 Mo at 1.79 Å, 1 U at 2.36 Å, 1 Na at 2.51 Å
O ×8 at 0.0310 0.7149 0.4365; neighbours 1 Mo at 1.73 Å, 2 Na at 2.45–2.51 Å
Volume 232.4 Å³ per formula unit, formation energy -42.87 eV per formula unit

---

### Na3VMo3O21
Space group P-1 (No. 2), 56 atoms in the conventional cell
Cell: a = 8.854 Å, b = 10.511 Å, c = 10.538 Å, α = 63.01 °, β = 79.99 °, γ = 85.56 °
Na ×2 at 0.1037 0.0919 0.3306; neighbours 6 O at 2.25–2.59 Å
Na ×2 at 0.4533 0.7771 0.0500; neighbours 6 O at 2.23–2.74 Å
Na ×2 at 0.1361 0.6928 0.5509; neighbours 6 O at 2.22–2.81 Å
V ×2 at 0.1676 0.0540 0.0213; neighbours 4 O at 1.64–1.78 Å
Mo ×2 at 0.1930 0.8236 0.8422; neighbours 6 O at 1.71–2.31 Å
Mo ×2 at 0.1237 0.1655 0.6567; neighbours 6 O at 1.69–2.42 Å
Mo ×2 at 0.0852 0.6630 0.1906; neighbours 6 O at 1.71–2.38 Å
O ×2 at 0.1431 0.7961 0.7046; neighbours 1 Mo at 1.73 Å, 2 Na at 2.33–2.41 Å
O ×2 at 0.3683 0.7454 0.8705; neighbours 1 Mo at 1.71 Å, 1 Na at 2.32 Å
O ×2 at 0.2648 0.0185 0.7321; neighbours 2 Mo at 1.87–1.93 Å
O ×2 at 0.0662 0.6889 0.0017; neighbours 2 Mo at 1.88–1.92 Å
O ×2 at 0.0242 0.0410 0.1629; neighbours 1 V at 1.74 Å, 1 Na at 2.29 Å, 2 Mo at 2.29–2.42 Å
O ×2 at 0.2010 0.8866 0.0240; neighbours 1 V at 1.75 Å, 2 Mo at 2.31–2.38 Å, 1 Na at 2.43 Å
O ×2 at 0.2410 0.3073 0.5553; neighbours 1 Mo at 1.69 Å
O ×2 at 0.0589 0.1205 0.5332; neighbours 1 Mo at 1.76 Å, 3 Na at 2.25–2.46 Å
O ×2 at 0.0731 0.7428 0.3225; neighbours 2 Mo at 1.91–1.95 Å, 1 Na at 2.38 Å
O ×2 at 0.1122 0.1805 0.8550; neighbours 1 V at 1.78 Å, 2 Mo at 2.15–2.26 Å
O ×2 at 0.9727 0.5145 0.2908; neighbours 1 Mo at 1.71 Å, 1 Na at 2.22 Å
O ×2 at 0.2706 0.6033 0.1993; neighbours 1 Mo at 1.71 Å, 1 Na at 2.32 Å
O ×2 at 0.3246 0.1058 0.0464; neighbours 1 V at 1.64 Å, 1 Na at 2.23 Å
O ×2 at 0.2056 0.3461 0.1537; neighbours 1 O at 1.20 Å, 1 Na at 2.59 Å
O ×2 at 0.3756 0.5498 0.7053; neighbours 1 O at 1.20 Å, 1 Na at 2.81 Å
O ×2 at 0.3825 0.0752 0.3660; neighbours 1 O at 1.20 Å, 1 Na at 2.54 Å
O ×2 at 0.2949 0.4092 0.0454; neighbours 1 O at 1.20 Å
O ×2 at 0.4141 0.7632 0.3997; neighbours 1 O at 1.20 Å, 1 Na at 2.64 Å
O ×2 at 0.3898 0.4231 0.7444; neighbours 1 O at 1.20 Å, 1 Na at 2.74 Å
O ×2 at 0.4392 0.1471 0.4076; neighbours 1 O at 1.20 Å
O ×2 at 0.5455 0.1667 0.7277; neighbours 1 O at 1.20 Å, 1 Na at 2.66 Å
Volume 430.3 Å³ per formula unit, formation energy -42.37 eV per formula unit

---

### Na2V16Mo2O45
Space group P1 (No. 1), 65 atoms in the conventional cell
Cell: a = 9.393 Å, b = 9.404 Å, c = 10.635 Å, α = 76.26 °, β = 64.17 °, γ = 70.86 °
Na: neighbours 7 O at 2.38–2.61 Å
V: neighbours 6 O at 1.58–2.71 Å
Mo: neighbours 6 O at 1.69–2.25 Å
O: neighbours 1 to 4 V at 1.58–2.71 Å, 0 to 2 Na at 2.38–2.61 Å, 0 to 2 Mo at 1.69–2.25 Å
Volume 793.8 Å³ per formula unit, formation energy -152.11 eV per formula unit

---

### Na5YMo4O16
Space group I4_1/a (No. 88), 104 atoms in the conventional cell, origin choice 2
Cell: a = 11.335 Å, c = 11.329 Å
Na ×4 at 0.5000 0.2500 0.8750; neighbours 4 O at 2.41 Å
Na ×16 at 0.7040 0.8703 0.4062; neighbours 6 O at 2.29–2.48 Å
Y ×4 at 0.0000 0.2500 0.1250; neighbours 8 O at 2.35 Å
Mo ×16 at 0.6815 0.3436 0.1127; neighbours 4 O at 1.74–1.80 Å
O ×16 at 0.8209 0.0338 0.4799; neighbours 1 Mo at 1.74 Å, 2 Na at 2.29–2.43 Å
O ×16 at 0.6793 0.1668 0.3117; neighbours 1 Mo at 1.80 Å, 1 Na at 2.33 Å, 1 Y at 2.35 Å
O ×16 at 0.6126 0.1892 0.5388; neighbours 1 Mo at 1.78 Å, 1 Y at 2.36 Å, 1 Na at 2.38 Å
O ×16 at 0.3522 0.2805 0.0252; neighbours 1 Mo at 1.76 Å, 3 Na at 2.38–2.48 Å
Volume 363.9 Å³ per formula unit, formation energy -61.44 eV per formula unit

---

### NaZnMoO5
Space group Pnma (No. 62), 32 atoms in the conventional cell
Cell: a = 7.530 Å, b = 6.173 Å, c = 9.247 Å
Na ×4 at 0.3520 0.2500 0.8231; neighbours 7 O at 2.27–2.73 Å
Zn ×4 at 0.5000 0.0000 0.5000; neighbours 6 O at 1.97–2.18 Å
Mo ×4 at 0.1161 0.7500 0.6763; neighbours 4 O at 1.73–1.80 Å
O ×8 at 0.1077 0.5131 0.7847; neighbours 1 Mo at 1.77 Å, 1 Zn at 2.15 Å, 2 Na at 2.48–2.71 Å
O ×4 at 0.4343 0.7500 0.9381; neighbours 1 Mo at 1.73 Å, 1 Na at 2.73 Å
O ×4 at 0.8686 0.2500 0.9220; neighbours 2 Zn at 1.97 Å, 1 Na at 2.27 Å
O ×4 at 0.3087 0.7500 0.5601; neighbours 1 Mo at 1.80 Å, 2 Zn at 2.18 Å, 1 Na at 2.50 Å
Volume 107.5 Å³ per formula unit, formation energy -13.75 eV per formula unit

---

### Na3Zn2Mo3O12
Space group C2/c (No. 15), 80 atoms in the conventional cell
Cell: a = 12.085 Å, b = 13.440 Å, c = 7.123 Å, β = 113.69 °
Na ×4 at 0.0000 0.2341 0.2500; neighbours 6 O at 2.29–2.43 Å
Na ×4 at 0.0000 0.0000 0.5000; neighbours 6 O at 2.39–2.59 Å
Na ×4 at 0.0000 0.5325 0.2500; neighbours 6 O at 2.44–2.63 Å
Zn ×8 at 0.2128 0.3436 0.1287; neighbours 6 O at 1.99–2.31 Å
Mo ×4 at 0.0000 0.7799 0.2500; neighbours 4 O at 1.83 Å
Mo ×8 at 0.7708 0.6100 0.3761; neighbours 4 O at 1.73–1.79 Å
O ×8 at 0.7781 0.6801 0.1683; neighbours 1 Mo at 1.79 Å, 2 Zn at 2.19–2.31 Å
O ×8 at 0.1731 0.3275 0.3859; neighbours 1 Mo at 1.77 Å, 1 Zn at 2.08 Å, 1 Na at 2.29 Å
O ×8 at 0.6198 0.5833 0.3116; neighbours 1 Mo at 1.73 Å, 3 Na at 2.39–2.59 Å
O ×8 at 0.8896 0.8676 0.2706; neighbours 1 Mo at 1.83 Å, 1 Zn at 1.99 Å, 1 Na at 2.42 Å
O ×8 at 0.9619 0.6955 0.0294; neighbours 1 Mo at 1.84 Å, 1 Zn at 2.02 Å, 2 Na at 2.41–2.63 Å
O ×8 at 0.1503 0.4950 0.0972; neighbours 1 Mo at 1.79 Å, 1 Zn at 2.15 Å, 2 Na at 2.44–2.52 Å
Volume 264.9 Å³ per formula unit, formation energy -39.96 eV per formula unit

---

### NaZn2Mo2O10
Space group C2/m (No. 12), 30 atoms in the conventional cell
Cell: a = 8.606 Å, b = 6.586 Å, c = 7.510 Å, β = 112.16 °
Na ×2 at 0.0000 0.5000 0.5000; neighbours 6 O at 2.34–2.50 Å
Zn ×4 at 0.2500 0.7500 0.0000; neighbours 6 O at 2.03–2.28 Å
Mo ×4 at 0.5691 0.5000 0.2774; neighbours 4 O at 1.71–1.85 Å
O ×4 at 0.7277 0.5000 0.4987; neighbours 1 Mo at 1.71 Å, 1 Na at 2.34 Å
O ×8 at 0.9448 0.2187 0.2599; neighbours 1 Mo at 1.77 Å, 1 Zn at 2.05 Å, 1 Na at 2.50 Å
O ×4 at 0.6679 0.5000 0.0972; neighbours 1 Mo at 1.85 Å, 2 Zn at 2.03 Å
O ×4 at 0.0830 0.5000 0.0394; neighbours 1 O at 1.32 Å, 2 Zn at 2.28 Å
Volume 197.1 Å³ per formula unit, formation energy -25.66 eV per formula unit

---

Crystal structures (±0.03 eV per atom)

NaMo3Se4
Space group P-1 (No. 2), 16 atoms in the conventional cell
Cell: a = 6.849 Å, b = 6.984 Å, c = 7.000 Å, α = 88.70 °, β = 80.16 °, γ = 84.59 °
Na ×2 at 0.7158 0.0748 0.9922; neighbours 6 Se at 2.76–3.06 Å
Mo ×2 at 0.8945 0.4411 0.7523; neighbours 5 Se at 2.55–2.71 Å, 4 Mo at 2.63–2.70 Å
Mo ×2 at 0.7359 0.5918 0.4565; neighbours 5 Se at 2.49–2.69 Å, 4 Mo at 2.65–2.73 Å
Mo ×2 at 0.9644 0.2476 0.4139; neighbours 5 Se at 2.55–2.79 Å, 4 Mo at 2.63–2.73 Å
Se ×2 at 0.3229 0.2396 0.2247; neighbours 3 Mo at 2.50–2.58 Å, 2 Na at 2.76–3.04 Å
Se ×2 at 0.8928 0.8896 0.2872; neighbours 4 Mo at 2.59–2.79 Å, 2 Na at 2.80–3.06 Å
Se ×2 at 0.8019 0.4138 0.1442; neighbours 4 Mo at 2.49–2.71 Å, 1 Na at 2.77 Å
Se ×2 at 0.6210 0.2724 0.6267; neighbours 4 Mo at 2.55–2.69 Å, 1 Na at 3.02 Å
Volume 164.2 Å³ per formula unit, formation energy -5.82 eV per formula unit

---

NaMo6Se8
Space group R-3 (No. 148), 45 atoms in the conventional cell
Cell: a = 9.498 Å, c = 11.740 Å
Na ×3 at 0.3333 0.6667 0.6667; neighbours 8 Se at 2.76–3.18 Å
Mo ×18 at 0.1797 0.4971 0.2630; neighbours 5 Se at 2.51–2.69 Å, 4 Mo at 2.67–2.74 Å
Se ×18 at 0.3687 0.3710 0.2488; neighbours 4 Mo at 2.55–2.69 Å, 1 Na at 3.18 Å
Se ×6 at 0.3333 0.6667 0.4318; neighbours 3 Mo at 2.51 Å, 1 Na at 2.76 Å
Volume 305.7 Å³ per formula unit, formation energy -10.14 eV per formula unit

---

Na3Mo15Se19
Space group P2_1/m (No. 11), 74 atoms in the conventional cell
Cell: a = 9.574 Å, b = 19.657 Å, c = 9.620 Å, β = 118.70 °
Na ×4 at 0.3322 0.6149 0.1659; neighbours 7 Se at 2.90–3.43 Å
Na ×2 at 0.1702 0.7500 0.4568; neighbours 6 Se at 2.70–3.02 Å
Mo ×2 at 0.6532 0.7500 0.9894; neighbours 4 Se at 2.55–2.59 Å, 6 Mo at 2.67–2.75 Å
Mo ×2 at 0.8357 0.7500 0.8448; neighbours 4 Se at 2.54–2.56 Å, 6 Mo at 2.65–2.78 Å
Mo ×2 at 0.5206 0.7500 0.6739; neighbours 4 Se at 2.57–2.61 Å, 6 Mo at 2.65–2.75 Å
Mo ×4 at 0.8120 0.6346 0.9992; neighbours 5 Se at 2.52–2.68 Å, 4 Mo at 2.62–2.78 Å
Mo ×4 at 0.6893 0.6346 0.6892; neighbours 5 Se at 2.53–2.70 Å, 4 Mo at 2.63–2.75 Å
Mo ×4 at 0.5021 0.6354 0.8194; neighbours 5 Se at 2.52–2.68 Å, 4 Mo at 2.62–2.75 Å
Mo ×4 at 0.8461 0.5576 0.3306; neighbours 5 Se at 2.49–2.68 Å, 4 Mo at 2.67–2.75 Å
Mo ×4 at 0.9793 0.5563 0.6514; neighbours 5 Se at 2.49–2.66 Å, 4 Mo at 2.64–2.75 Å
Mo ×4 at 0.1613 0.5580 0.5146; neighbours 5 Se at 2.56–2.70 Å, 4 Mo at 2.64–2.74 Å
Se ×2 at 0.9572 0.7500 0.1452; neighbours 4 Mo at 2.54–2.68 Å, 1 Na at 2.70 Å
Se ×2 at 0.6983 0.7500 0.5417; neighbours 4 Mo at 2.56–2.70 Å
Se ×2 at 0.3470 0.7500 0.8142; neighbours 4 Mo at 2.59–2.68 Å, 1 Na at 3.02 Å
Se ×4 at 0.0339 0.5515 0.2082; neighbours 4 Mo at 2.55–2.67 Å, 1 Na at 3.31 Å
Se ×4 at 0.6737 0.5473 0.4683; neighbours 4 Mo at 2.56–2.68 Å, 1 Na at 3.43 Å
Se ×4 at 0.2864 0.5493 0.8219; neighbours 4 Mo at 2.53–2.68 Å, 1 Na at 3.38 Å
Se ×4 at 0.9799 0.6585 0.4990; neighbours 3 Mo at 2.49–2.59 Å, 1 Na at 2.73 Å
Se ×4 at 0.6232 0.6427 0.1255; neighbours 4 Mo at 2.57–2.68 Å, 1 Na at 3.04 Å
Se ×4 at 0.9978 0.6424 0.8728; neighbours 4 Mo at 2.56–2.66 Å, 1 Na at 3.13 Å
Se ×4 at 0.3830 0.6412 0.5084; neighbours 4 Mo at 2.60–2.70 Å, 2 Na at 2.83–3.13 Å
Se ×4 at 0.3342 0.0325 0.1640; neighbours 3 Mo at 2.52 Å, 1 Na at 2.90 Å
Volume 794.0 Å³ per formula unit, formation energy -24.59 eV per formula unit